## Mixtures of solids and their lowest-energy products at 0 K (computed, machine-learned potential)

Er2S3 + Ag2S = 2 AgErS2   -0.20 ± 0.18 eV
FeF3 + AsF5: no products of lower energy found
PdCl2 + FeCl3: no products of lower energy found
Cr2S3 + 2 Tb = 2 Cr + Tb2S3   -7.39 ± 0.2 eV
YI3 + NiI2: no products of lower energy found
2 CuSe + GeSe2 = Se + Cu2GeSe3   -0.30 ± 0.3 eV
EuBr2 + RbBr: no products of lower energy found
EuS + Ca: no products of lower energy found

* * *

GeS2 + Al2S3: no products of lower energy found
CeI3 + Co: no products of lower energy found
2 Tl2O3 + 3 Th -> 4 Tl + 3 ThO2   -689 ± 6 kcal/mol
CaSe + Np2Se5: no products of lower energy found
WO3 + Tm2O3 -> Tm2WO6   -30 ± 3 kcal/mol
3 Tc2O7 + 14 Lu -> 6 Tc + 7 Lu2O3   -2448 ± 18 kcal/mol
LuCl3 + TcCl4: no products of lower energy found
SiCl4 + Pa -> Si + PaCl4   -85 ± 3 kcal/mol
PuO2 + B2O3: no products of lower energy found
Tm2S3 + 3 Ba -> 2 Tm + 3 BaS   -67 ± 6 kcal/mol

* * *

TaF5 + Mo: no products of lower energy found
PbF4 + Ni → NiF2 + PbF2   -103 ± 3 kcal/mol
TiSe2 + La2Se3: no products of lower energy found

* * *

Tl2Te + Ga2Te3 ⟶ 2 TlGaTe2
Formation energies (kcal/mol): Tl2Te -17; Ga2Te3 -47; TlGaTe2 -39.
ΔE = 2×(-39) − 1×(-17) − 1×(-47) = -14 ± 6 kcal/mol

22 PdSe + 11 W ⟶ 4 Pd4Se + 2 WPd3 + 9 WSe2
Formation energies (kcal/mol): PdSe -17.9; W 0.0; Pd4Se -22.5; WPd3 -6.2; WSe2 -44.0.
ΔE = 4×(-22.5) + 2×(-6.2) + 9×(-44.0) − 22×(-17.9) − 11×(0.0) ≈ -105 ± 40 kcal/mol

Ta2O5 + Ag: no products of lower energy found

BN + Ga: no products of lower energy found

PmCl3 + PCl3: no products of lower energy found

PtO2 + SiO2: no products of lower energy found